## Lowest-energy products of mixtures of solids, 0 K (computed)

TlCl3 + Sn -> SnCl2 + TlCl   -2.31 ± 0.1 eV
CdO + Zn -> Cd + ZnO   -0.99 ± 0.06 eV
SiBr4 + 2 Eu -> Si + 2 EuBr2   -9.83 ± 0.14 eV